Relaxed crystal structures (computed, ±0.05 eV per atom)

### LiY2Ru
Space group Fm-3m (No. 225), 16 atoms in the conventional cell
Cell: a = 6.928 Å
Li ×4; neighbours 8 Y at 3.00 Å
Y ×8; neighbours 4 Li at 3.00 Å, 4 Ru at 3.00 Å, 6 Y at 3.46 Å
Ru ×4; neighbours 8 Y at 3.00 Å
Volume 83.1 Å³ per formula unit, formation energy -0.86 eV per formula unit

### BaV2H8P2O14
Space group Pc (No. 7), 54 atoms in the conventional cell
Cell: a = 6.198 Å, b = 13.413 Å, c = 9.774 Å, β = 128.57 °
Ba ×2; neighbours 9 O at 2.75–3.18 Å
V ×2; neighbours 5 O at 1.64–2.00 Å
V ×2; neighbours 5 O at 1.59–2.03 Å
P ×2; neighbours 4 O at 1.51–1.55 Å
P ×2; neighbours 4 O at 1.51–1.56 Å
H ×2; neighbours 1 O at 0.97 Å
H ×2; neighbours 1 O at 1.04 Å
H ×2; neighbours 1 O at 0.99 Å
H ×2; neighbours 1 O at 0.96 Å
H ×2; neighbours 1 O at 0.98 Å
H ×2; neighbours 1 O at 0.97 Å
H ×2; neighbours 1 O at 0.98 Å
H ×2; neighbours 1 O at 0.99 Å
O ×2; neighbours 1 V at 1.64 Å, 1 Ba at 2.75 Å
O ×2; neighbours 1 P at 1.51 Å, 1 Ba at 2.79 Å
O ×2; neighbours 1 P at 1.53 Å, 1 V at 2.00 Å, 1 Ba at 2.77 Å
O ×2; neighbours 1 P at 1.55 Å, 1 V at 1.98 Å, 1 Ba at 2.77 Å
O ×2; neighbours 1 P at 1.55 Å, 1 V at 1.91 Å, 1 Ba at 3.18 Å
O ×2; neighbours 1 H at 0.97 Å, 1 V at 1.91 Å, 1 Ba at 2.84 Å
O ×2; neighbours 1 P at 1.54 Å, 1 V at 1.97 Å
O ×2; neighbours 1 P at 1.52 Å, 1 V at 1.96 Å
O ×2; neighbours 1 P at 1.51 Å, 1 V at 1.94 Å
O ×2; neighbours 2 H at 0.98 Å, 1 V at 2.03 Å
O ×2; neighbours 2 H at 0.97–0.99 Å
O ×2; neighbours 2 H at 0.96–0.98 Å, 1 Ba at 2.84 Å
O ×2; neighbours 1 H at 1.04 Å, 1 P at 1.56 Å, 1 Ba at 2.83 Å
O ×2; neighbours 1 V at 1.59 Å, 1 Ba at 2.84 Å
Volume 317.6 Å³ per formula unit, formation energy -53.39 eV per formula unit

### KMoAsO6
Space group Pnma (No. 62), 36 atoms in the conventional cell
Cell: a = 10.687 Å, b = 6.633 Å, c = 6.872 Å
K ×4; neighbours 10 O at 2.61–3.14 Å
Mo ×4; neighbours 6 O at 1.69–2.23 Å
As ×4; neighbours 4 O at 1.68–1.69 Å
O ×4; neighbours 1 Mo at 1.71 Å, 2 K at 2.94 Å
O ×8; neighbours 1 As at 1.69 Å, 1 Mo at 2.00 Å, 1 K at 3.14 Å
O ×4; neighbours 1 As at 1.68 Å, 1 Mo at 2.23 Å, 2 K at 2.75 Å
O ×4; neighbours 1 Mo at 1.69 Å, 2 K at 2.61 Å
O ×4; neighbours 1 As at 1.68 Å, 1 Mo at 2.16 Å, 2 K at 2.92 Å
Volume 121.8 Å³ per formula unit, formation energy -17.21 eV per formula unit

### Ca11Rh2N10
Space group P2_1/c (No. 14), 46 atoms in the conventional cell
Cell: a = 3.646 Å, b = 14.517 Å, c = 15.223 Å, β = 100.45 °
Ca ×2; neighbours 8 N at 2.27–2.78 Å
Ca ×4; neighbours 6 N at 2.46–2.70 Å
Ca ×4; neighbours 6 N at 2.46–2.73 Å
Ca ×4; neighbours 4 N at 2.24–2.65 Å
Ca ×4; neighbours 3 N at 2.36–2.47 Å
Ca ×4; neighbours 3 N at 2.36–2.42 Å
Rh ×4; neighbours 1 N at 1.87 Å
N ×4; neighbours 1 N at 1.23 Å, 5 Ca at 2.24–2.78 Å
N ×4; neighbours 6 Ca at 2.38–2.68 Å
N ×4; neighbours 5 Ca at 2.36–2.62 Å
N ×4; neighbours 1 N at 1.23 Å, 5 Ca at 2.27–2.65 Å
N ×4; neighbours 1 Rh at 1.87 Å, 5 Ca at 2.37–2.70 Å
Volume 396.2 Å³ per formula unit, formation energy -10.32 eV per formula unit

* * *

Relaxed crystal structures (±5 kJ/mol per atom)

### SrC10
Space group Im-3 (No. 204), 132 atoms in the conventional cell
Cell: a = 10.936 Å
Sr ×12 at 0.2850 0.5000 0.0000; neighbours 22 C at 2.97–3.27 Å, 5 Sr at 3.90–4.70 Å
C ×24 at 0.0000 0.0664 0.6782; neighbours 3 C at 1.44 Å, 3 Sr at 3.08–3.14 Å
C ×48 at 0.1064 0.1315 0.7209; neighbours 3 C at 1.43 Å, 2 Sr at 3.05–3.16 Å
C ×48 at 0.2119 0.0653 0.7638; neighbours 3 C at 1.43 Å, 2 Sr at 2.97–3.27 Å
Volume 109.0 Å³ per formula unit, formation energy 192 kJ/mol

---

### Fe4H14O13
Space group P1 (No. 1), 31 atoms in the conventional cell
Cell: a = 6.599 Å, b = 6.602 Å, c = 6.611 Å, α = 109.54 °, β = 109.53 °, γ = 109.18 °
Fe ×1 at 0.4971 0.5017 0.4952; neighbours 6 O at 1.98–2.09 Å
Fe ×1 at 0.0010 0.5030 0.0057; neighbours 6 O at 2.01–2.07 Å
Fe ×1 at 0.4983 0.0015 0.9979; neighbours 6 O at 2.00–2.07 Å
Fe ×1 at 0.9993 0.9965 0.4961; neighbours 6 O at 2.02–2.05 Å
H ×1 at 0.9434 0.6230 0.6877; neighbours 1 O at 0.98 Å
H ×1 at 0.0488 0.3595 0.3118; neighbours 1 O at 0.98 Å
H ×1 at 0.2071 0.7573 0.5550; neighbours 1 O at 0.98 Å
H ×1 at 0.8075 0.2571 0.4481; neighbours 1 O at 0.98 Å
H ×1 at 0.6947 0.5539 0.2518; neighbours 1 O at 0.98 Å
H ×1 at 0.5556 0.3188 0.8751; neighbours 1 O at 0.98 Å
H ×1 at 0.3583 0.5768 0.9380; neighbours 1 O at 0.97 Å
H ×1 at 0.7601 0.9362 0.8247; neighbours 1 O at 0.97 Å
H ×1 at 0.1292 0.1827 0.9391; neighbours 1 O at 0.99 Å
H ×1 at 0.2401 0.0528 0.1823; neighbours 1 O at 0.98 Å
H ×1 at 0.8558 0.8010 0.0508; neighbours 1 O at 0.98 Å
H ×1 at 0.4696 0.8736 0.3328; neighbours 1 O at 0.97 Å
H ×1 at 0.6656 0.0557 0.6085; neighbours 1 O at 0.96 Å
H ×1 at 0.3954 0.1640 0.5543; neighbours 1 O at 1.00 Å
O ×1 at 0.8149 0.4916 0.6838; neighbours 1 H at 0.98 Å, 2 Fe at 2.03–2.09 Å
O ×1 at 0.1754 0.4917 0.3136; neighbours 1 H at 0.98 Å, 2 Fe at 2.02 Å
O ×1 at 0.1919 0.8724 0.6809; neighbours 1 H at 0.98 Å, 2 Fe at 2.01 Å
O ×1 at 0.8143 0.1324 0.3214; neighbours 1 H at 0.98 Å, 2 Fe at 2.02–2.07 Å
O ×1 at 0.6919 0.6805 0.3788; neighbours 1 H at 0.98 Å, 2 Fe at 1.98–2.04 Å
O ×1 at 0.6840 0.3098 0.9943; neighbours 1 H at 0.98 Å, 2 Fe at 2.01 Å
O ×1 at 0.3123 0.6953 0.0100; neighbours 1 H at 0.97 Å, 2 Fe at 2.01–2.04 Å
O ×1 at 0.3324 0.2800 0.6042; neighbours 1 H at 1.00 Å, 2 Fe at 2.01–2.05 Å
O ×1 at 0.6284 0.8089 0.8204; neighbours 1 H at 0.97 Å, 2 Fe at 2.03 Å
O ×1 at 0.0007 0.1835 0.8099; neighbours 1 H at 0.99 Å, 2 Fe at 2.02–2.07 Å
O ×1 at 0.3642 0.1786 0.1760; neighbours 1 H at 0.98 Å, 2 Fe at 2.00–2.07 Å
O ×1 at 0.9962 0.8142 0.1807; neighbours 1 H at 0.98 Å, 2 Fe at 2.01 Å
O ×1 at 0.4927 0.9777 0.4922; neighbours 2 H at 0.96 Å
Volume 222.1 Å³ per formula unit, formation energy -3784 kJ/mol

---

### Ti3C70Cl13
Space group P-1 (No. 2), 172 atoms in the conventional cell
Cell: a = 10.101 Å, b = 13.686 Å, c = 16.666 Å, α = 86.34 °, β = 88.91 °, γ = 79.52 °
Ti: neighbours 6 Cl at 2.18–2.58 Å
C: neighbours 3 to 4 C at 1.37–1.62 Å
Cl: neighbours 1 to 3 Ti at 2.18–2.58 Å
Volume 1130.4 Å³ per formula unit, formation energy -17 kJ/mol